# Relaxed crystal structures (computed, machine-learned potential, ±5 kJ/mol per atom)

### NdH32C8N4Cl7
Space group P2_12_12 (No. 18), 104 atoms in the conventional cell
Cell: a = 10.299 Å, b = 13.108 Å, c = 8.566 Å
Nd ×2 at 0.5000 0.0000 0.0678; neighbours 6 Cl at 2.71 Å
H ×4 at 0.8889 0.2559 0.0524; neighbours 1 N at 1.02 Å
H ×4 at 0.7678 0.1745 0.0387; neighbours 1 N at 1.03 Å
H ×4 at 0.6829 0.9440 0.3709; neighbours 1 N at 1.02 Å
H ×4 at 0.8252 0.9433 0.4637; neighbours 1 N at 1.04 Å
H ×4 at 0.8875 0.0485 0.1837; neighbours 1 C at 1.08 Å
H ×4 at 0.8718 0.1636 0.2911; neighbours 1 C at 1.08 Å
H ×4 at 0.0202 0.1363 0.1918; neighbours 1 C at 1.09 Å
H ×4 at 0.0291 0.1432 0.9095; neighbours 1 C at 1.09 Å
H ×4 at 0.8888 0.1814 0.8026; neighbours 1 C at 1.08 Å
H ×4 at 0.8939 0.0584 0.8900; neighbours 1 C at 1.09 Å
H ×4 at 0.7982 0.7701 0.5401; neighbours 1 C at 1.09 Å
H ×4 at 0.7862 0.7828 0.3337; neighbours 1 C at 1.09 Å
H ×4 at 0.6425 0.7693 0.4476; neighbours 1 C at 1.09 Å
H ×4 at 0.5711 0.9119 0.6131; neighbours 1 C at 1.09 Å
H ×4 at 0.6653 0.0262 0.6150; neighbours 1 C at 1.08 Å
H ×4 at 0.7259 0.9145 0.7069; neighbours 1 C at 1.09 Å
C ×4 at 0.9154 0.1283 0.1893; neighbours 3 H at 1.08 Å, 1 N at 1.48 Å
C ×4 at 0.9241 0.1374 0.9011; neighbours 3 H at 1.08 Å, 1 N at 1.48 Å
C ×4 at 0.7403 0.8005 0.4446; neighbours 3 H at 1.09 Å, 1 N at 1.48 Å
C ×4 at 0.6686 0.9435 0.6100; neighbours 3 H at 1.08 Å, 1 N at 1.48 Å
N ×4 at 0.8671 0.1797 0.0465; neighbours 2 H at 1.02 Å, 2 C at 1.48 Å
N ×4 at 0.7320 0.9124 0.4627; neighbours 2 H at 1.02–1.04 Å, 2 C at 1.48 Å
Cl ×4 at 0.7336 0.9049 0.0591; neighbours 1 Nd at 2.71 Å
Cl ×4 at 0.5856 0.1475 0.8708; neighbours 1 Nd at 2.71 Å
Cl ×4 at 0.5860 0.1199 0.3033; neighbours 1 Nd at 2.71 Å
Cl ×2 at 0.0000 0.0000 0.5366
Volume 578.2 Å³ per formula unit, formation energy -2691 kJ/mol

---

### HgH10C3NBr3
Space group P2_1/c (No. 14), 72 atoms in the conventional cell
Cell: a = 8.553 Å, b = 14.447 Å, c = 8.004 Å, β = 90.35 °
Hg ×4 at 0.2359 0.2139 0.8453; neighbours 4 Br at 2.53–2.91 Å
H ×4 at 0.4074 0.4710 0.6220; neighbours 1 C at 1.09 Å
H ×4 at 0.2950 0.6126 0.5132; neighbours 1 C at 1.08 Å
H ×4 at 0.5312 0.0396 0.7038; neighbours 1 C at 1.09 Å
H ×4 at 0.3612 0.0650 0.3286; neighbours 1 C at 1.09 Å
H ×4 at 0.1526 0.9915 0.4764; neighbours 1 C at 1.09 Å
H ×4 at 0.2648 0.6125 0.9689; neighbours 1 C at 1.09 Å
H ×4 at 0.8530 0.0060 0.8178; neighbours 1 N at 1.03 Å
H ×4 at 0.6727 0.1788 0.8014; neighbours 1 C at 1.09 Å
H ×4 at 0.0675 0.8877 0.3958; neighbours 1 C at 1.09 Å
H ×4 at 0.8661 0.3357 0.3820; neighbours 1 C at 1.09 Å
C ×4 at 0.7522 0.3679 0.3663; neighbours 3 H at 1.08 Å, 1 N at 1.49 Å
C ×4 at 0.3781 0.4942 0.7470; neighbours 3 H at 1.09 Å, 1 N at 1.49 Å
C ×4 at 0.8260 0.0720 0.5926; neighbours 3 H at 1.09 Å, 1 N at 1.49 Å
Br ×4 at 0.4443 0.2716 0.0607; neighbours 2 Hg at 2.61–2.91 Å
Br ×4 at 0.0366 0.1683 0.2455; neighbours 1 Hg at 2.53 Å
Br ×4 at 0.8162 0.5414 0.6678; neighbours 1 Hg at 2.53 Å
N ×4 at 0.2298 0.9524 0.2376; neighbours 1 H at 1.03 Å, 3 C at 1.49 Å
Volume 247.3 Å³ per formula unit, formation energy -573 kJ/mol